## Crystal structures (calculated, ±1.2 kcal/mol per atom)

Ba4CaCu6Hg2O16
Space group Pmm2 (No. 25), 29 atoms in the conventional cell
Cell: a = 3.683 Å, b = 7.289 Å, c = 17.065 Å
Ba ×1 at 0.5000 0.0000 0.8229; neighbours 8 O at 2.60–2.79 Å
Ba ×1 at 0.5000 0.5000 0.8246; neighbours 8 O at 2.57–2.81 Å
Ba ×1 at 0.5000 0.0000 0.1805; neighbours 8 O at 2.59–2.81 Å
Ba ×1 at 0.5000 0.5000 0.1725; neighbours 8 O at 2.52–2.80 Å
Ca ×1 at 0.5000 0.0000 0.3970; neighbours 8 O at 2.33–2.51 Å
Cu ×2 at 0.0000 0.7438 0.6900; neighbours 4 O at 1.85–1.89 Å
Cu ×2 at 0.0000 0.7370 0.3046; neighbours 4 O at 1.81–1.92 Å
Cu ×2 at 0.0000 0.7478 0.5071; neighbours 4 O at 1.88–1.90 Å
Hg ×2 at 0.0000 0.7568 0.0007; neighbours 2 O at 1.96 Å
O ×2 at 0.5000 0.7339 0.4842; neighbours 2 Cu at 1.89 Å, 1 Ca at 2.44 Å
O ×1 at 0.0000 0.0000 0.4802; neighbours 2 Cu at 1.90 Å, 2 Ca at 2.33 Å
O ×1 at 0.0000 0.5000 0.5373; neighbours 2 Cu at 1.88 Å
O ×2 at 0.0000 0.7535 0.8859; neighbours 1 Hg at 1.96 Å, 4 Ba at 2.79–2.81 Å
O ×2 at 0.0000 0.7577 0.1157; neighbours 1 Hg at 1.96 Å, 4 Ba at 2.78–2.80 Å
O ×2 at 0.5000 0.7595 0.2922; neighbours 2 Cu at 1.86 Å, 1 Ca at 2.51 Å, 2 Ba at 2.59–2.78 Å
O ×2 at 0.5000 0.7582 0.7108; neighbours 2 Cu at 1.88 Å, 2 Ba at 2.60–2.70 Å
O ×1 at 0.0000 0.0000 0.3052; neighbours 2 Cu at 1.92 Å, 2 Ca at 2.42 Å, 2 Ba at 2.81 Å
O ×1 at 0.0000 0.5000 0.2731; neighbours 2 Cu at 1.81 Å, 2 Ba at 2.52 Å
O ×1 at 0.0000 0.0000 0.7064; neighbours 2 Cu at 1.89 Å, 2 Ba at 2.71 Å
O ×1 at 0.0000 0.5000 0.7195; neighbours 2 Cu at 1.85 Å, 2 Ba at 2.57 Å
Volume 458.2 Å³ per formula unit, formation energy -825 kcal/mol

LiZnCo4O8
Space group Cm (No. 8), 28 atoms in the conventional cell
Cell: a = 13.673 Å, b = 2.805 Å, c = 9.187 Å, β = 131.71 °
Li ×2 at 0.0002 0.5000 0.4849; neighbours 6 O at 1.91–1.99 Å
Zn ×2 at 0.3413 0.0000 0.8137; neighbours 5 O at 2.06–2.14 Å
Co ×2 at 0.1375 0.5000 0.4314; neighbours 6 O at 1.86–1.94 Å
Co ×2 at 0.1483 0.0000 0.8044; neighbours 6 O at 1.83–1.99 Å
Co ×2 at 0.8333 0.0000 0.1590; neighbours 6 O at 1.87–1.92 Å
Co ×2 at 0.8458 0.5000 0.5069; neighbours 6 O at 1.87–1.96 Å
O ×2 at 0.8669 0.0000 0.3949; neighbours 3 Co at 1.87–1.89 Å, 2 Li at 1.99 Å
O ×2 at 0.9526 0.5000 0.2372; neighbours 3 Co at 1.89 Å, 1 Li at 1.91 Å
O ×2 at 0.0337 0.5000 0.7237; neighbours 3 Co at 1.85–1.94 Å, 1 Li at 1.92 Å
O ×2 at 0.1335 0.0000 0.5732; neighbours 3 Co at 1.94–1.99 Å, 2 Li at 1.99 Å, 1 Zn at 2.14 Å
O ×2 at 0.1629 0.0000 0.3265; neighbours 3 Co at 1.86 Å
O ×2 at 0.2842 0.5000 0.9090; neighbours 3 Co at 1.92–1.99 Å, 2 Zn at 2.06 Å
O ×2 at 0.8271 0.0000 0.6357; neighbours 3 Co at 1.94–1.96 Å, 2 Zn at 2.06 Å
O ×2 at 0.7131 0.5000 0.0544; neighbours 3 Co at 1.83–1.87 Å
Volume 131.5 Å³ per formula unit, formation energy -408 kcal/mol

Tl2ZnN12
Space group Pca2_1 (No. 29), 60 atoms in the conventional cell
Cell: a = 20.177 Å, b = 6.690 Å, c = 6.815 Å
Tl ×4 at 0.9897 0.8136 0.8531; neighbours 6 N at 2.76–3.17 Å
Tl ×4 at 0.8024 0.7925 0.6266; neighbours 6 N at 2.80–3.19 Å
Zn ×4 at 0.1309 0.5550 0.5998; neighbours 4 N at 1.99–2.06 Å
N ×4 at 0.5440 0.5391 0.7181; neighbours 1 N at 1.20 Å, 1 Zn at 2.03 Å, 2 Tl at 2.76–3.17 Å
N ×4 at 0.1333 0.0054 0.6024; neighbours 2 N at 1.17–1.19 Å
N ×4 at 0.6581 0.8396 0.5762; neighbours 1 N at 1.17 Å, 2 Tl at 2.95–3.18 Å
N ×4 at 0.2078 0.5208 0.7794; neighbours 1 N at 1.21 Å, 1 Zn at 1.99 Å, 2 Tl at 3.02–3.17 Å
N ×4 at 0.8865 0.3375 0.7161; neighbours 2 N at 1.15–1.20 Å
N ×4 at 0.6008 0.1987 0.1228; neighbours 1 N at 1.15 Å, 1 Tl at 2.90 Å
N ×4 at 0.4491 0.2025 0.4518; neighbours 1 N at 1.16 Å, 3 Tl at 2.86–3.19 Å
N ×4 at 0.8950 0.1478 0.1278; neighbours 1 N at 1.19 Å, 1 Zn at 2.06 Å, 1 Tl at 2.80 Å
N ×4 at 0.5479 0.6693 0.8383; neighbours 2 N at 1.16–1.20 Å
N ×4 at 0.7696 0.3229 0.3384; neighbours 2 N at 1.15–1.21 Å
N ×4 at 0.7465 0.1775 0.3970; neighbours 1 N at 1.15 Å
N ×4 at 0.8730 0.4842 0.8103; neighbours 1 N at 1.20 Å, 1 Zn at 1.99 Å, 1 Tl at 2.80 Å
Volume 230.0 Å³ per formula unit, formation energy 196 kcal/mol

Ca2AlH2OF7
Space group P-1 (No. 2), 26 atoms in the conventional cell
Cell: a = 5.804 Å, b = 5.822 Å, c = 9.184 Å, α = 77.27 °, β = 79.22 °, γ = 72.94 °
Ca ×2 at 0.5859 0.5850 0.6446; neighbours 8 F at 2.22–2.72 Å
Ca ×2 at 0.1585 0.1581 0.7987; neighbours 6 F at 2.22–2.42 Å, 2 O at 2.45–2.57 Å
Al ×1 at 0.5000 0.5000 0.0000; neighbours 6 F at 1.80–1.81 Å
Al ×1 at 0.0000 0.0000 0.5000; neighbours 6 F at 1.78–1.82 Å
H ×2 at 0.7893 0.8744 0.8627; neighbours 1 O at 0.97 Å
H ×2 at 0.0377 0.7084 0.8948; neighbours 1 O at 0.97 Å
O ×2 at 0.9245 0.8609 0.9148; neighbours 2 H at 0.97 Å, 2 Ca at 2.45–2.57 Å
F ×2 at 0.3281 0.4392 0.8757; neighbours 1 Al at 1.80 Å, 2 Ca at 2.42–2.50 Å
F ×2 at 0.4518 0.8065 0.8910; neighbours 1 Al at 1.81 Å, 2 Ca at 2.35–2.72 Å
F ×2 at 0.7716 0.4130 0.8703; neighbours 1 Al at 1.80 Å, 2 Ca at 2.37–2.40 Å
F ×2 at 0.8162 0.8351 0.6332; neighbours 1 Al at 1.78 Å, 1 Ca at 2.22 Å
F ×2 at 0.8967 0.2485 0.6068; neighbours 1 Al at 1.82 Å, 2 Ca at 2.28–2.41 Å
F ×2 at 0.2385 0.8831 0.6216; neighbours 1 Al at 1.82 Å, 2 Ca at 2.25–2.42 Å
F ×2 at 0.3726 0.3409 0.6053; neighbours 3 Ca at 2.22–2.26 Å
Volume 143.5 Å³ per formula unit, formation energy -1029 kcal/mol

LiMn2O4
Space group Imma (No. 74), 28 atoms in the conventional cell
Cell: a = 5.656 Å, b = 5.701 Å, c = 8.586 Å
Li ×4 at 0.0000 0.2500 0.3867; neighbours 4 O at 1.95 Å
Mn ×4 at 0.5000 0.5000 0.5000; neighbours 6 O at 1.93–2.17 Å
Mn ×4 at 0.7500 0.2500 0.7500; neighbours 6 O at 1.90–1.93 Å
O ×8 at 0.0000 0.5279 0.2516; neighbours 3 Mn at 1.90–2.17 Å, 1 Li at 1.96 Å
O ×8 at 0.2732 0.2500 0.5257; neighbours 3 Mn at 1.93 Å, 1 Li at 1.95 Å
Volume 69.2 Å³ per formula unit, formation energy -338 kcal/mol

NaMgMnO2
Space group I4mm (No. 107), 10 atoms in the conventional cell
Cell: a = 3.152 Å, c = 12.183 Å
Na ×2 at 0.5000 0.5000 0.7374; neighbours 5 O at 2.23–2.26 Å
Mg ×2 at 0.0000 0.0000 0.5768; neighbours 5 O at 1.99–2.25 Å
Mn ×2 at 0.0000 0.0000 0.8938; neighbours 2 O at 1.88–1.92 Å
O ×2 at 0.0000 0.0000 0.7398; neighbours 1 Mn at 1.88 Å, 1 Mg at 1.99 Å, 4 Na at 2.23 Å
O ×2 at 0.5000 0.5000 0.5518; neighbours 1 Mn at 1.92 Å, 4 Mg at 2.25 Å, 1 Na at 2.26 Å
Volume 60.5 Å³ per formula unit, formation energy -215 kcal/mol
Same arrangement of atoms: NaMgFeO2

CsUCuTe3
Space group Cmcm (No. 63), 24 atoms in the conventional cell
Cell: a = 4.332 Å, b = 16.699 Å, c = 11.318 Å
Cs ×4 at 0.0000 0.2438 0.7500; neighbours 8 Te at 3.74–4.04 Å, 3 Cu at 4.31–4.62 Å, 6 Cs at 4.33–6.06 Å, 6 U at 5.13–5.41 Å
U ×4 at 0.0000 0.5000 0.5000; neighbours 6 Te at 3.01–3.05 Å, 4 Cu at 3.61 Å, 2 U at 4.33 Å, 6 Cs at 5.13–5.41 Å
Cu ×4 at 0.5000 0.4673 0.7500; neighbours 4 Te at 2.63–2.68 Å, 4 U at 3.61 Å, 3 Cs at 4.31–4.62 Å
Te ×8 at 0.5000 0.3778 0.9412; neighbours 1 Cu at 2.63 Å, 2 U at 3.05 Å, 3 Cs at 3.79–4.04 Å
Te ×4 at 0.0000 0.4386 0.2500; neighbours 2 Cu at 2.68 Å, 2 U at 3.01 Å, 2 Cs at 3.74 Å
Volume 204.7 Å³ per formula unit, formation energy -142 kcal/mol

Pt3P
Space group Imm2 (No. 44), 8 atoms in the conventional cell
Cell: a = 3.152 Å, b = 8.168 Å, c = 4.593 Å
P ×2 at 0.5000 0.0000 0.4045; neighbours 8 Pt at 2.35–2.98 Å
Pt ×4 at 0.5000 0.6995 0.0357; neighbours 3 P at 2.35–2.98 Å, 11 Pt at 2.77–3.26 Å
Pt ×2 at 0.0000 0.0000 0.0244; neighbours 2 P at 2.35 Å, 10 Pt at 2.77–3.15 Å
Volume 59.1 Å³ per formula unit, formation energy -13 kcal/mol